## Relaxed crystal structures (calculated, machine-learned potential, ±0.07 eV/atom)

MgNiP2O7
Space group P1 (No. 1), 11 atoms in the conventional cell
Cell: a = 4.983 Å, b = 5.451 Å, c = 5.572 Å, α = 73.97 °, β = 70.87 °, γ = 84.22 °
Mg ×1 at 0.1224 0.1740 0.4983; neighbours 5 O at 1.94–2.15 Å
Ni ×1 at 0.9404 0.0530 0.0968; neighbours 5 O at 1.95–2.11 Å
P ×1 at 0.4318 0.6833 0.2851; neighbours 4 O at 1.50–1.64 Å
P ×1 at 0.5764 0.2779 0.6558; neighbours 4 O at 1.51–1.59 Å
O ×1 at 0.3069 0.1200 0.7799; neighbours 1 P at 1.52 Å, 1 Mg at 2.01 Å, 1 Ni at 2.06 Å
O ×1 at 0.3075 0.4717 0.2331; neighbours 1 P at 1.50 Å, 1 Mg at 1.94 Å
O ×1 at 0.7757 0.2679 0.8115; neighbours 1 P at 1.51 Å, 1 Ni at 2.05 Å, 1 Mg at 2.15 Å
O ×1 at 0.2122 0.8995 0.3250; neighbours 1 P at 1.54 Å, 1 Mg at 1.94 Å, 1 Ni at 2.11 Å
O ×1 at 0.4763 0.5664 0.5736; neighbours 2 P at 1.59–1.64 Å
O ×1 at 0.7200 0.7745 0.1027; neighbours 1 P at 1.50 Å, 1 Ni at 1.95 Å
O ×1 at 0.7556 0.1980 0.4077; neighbours 1 P at 1.53 Å, 1 Ni at 2.01 Å, 1 Mg at 2.03 Å
Volume 137.4 Å³ per formula unit, formation energy -2.382 eV/atom

---

Na2MgMn2O8
Space group Cm (No. 8), 26 atoms in the conventional cell
Cell: a = 12.808 Å, b = 5.792 Å, c = 4.953 Å, β = 90.60 °
Na ×2 at 0.5205 0.5000 0.6223; neighbours 5 O at 2.33–2.50 Å
Na ×2 at 0.7819 0.0000 0.9335; neighbours 5 O at 2.30–2.73 Å
Mg ×2 at 0.9788 0.5000 0.0512; neighbours 6 O at 2.06–2.10 Å
Mn ×2 at 0.8318 0.5000 0.6428; neighbours 4 O at 1.60–1.71 Å
Mn ×2 at 0.6252 0.0000 0.4593; neighbours 4 O at 1.62–1.67 Å
O ×2 at 0.6044 0.0000 0.7875; neighbours 1 Mn at 1.65 Å, 1 Mg at 2.08 Å, 1 Na at 2.38 Å
O ×4 at 0.8976 0.2801 0.7995; neighbours 1 Mn at 1.71 Å, 1 Mg at 2.06 Å, 2 Na at 2.30–2.43 Å
O ×2 at 0.7117 0.5000 0.7314; neighbours 1 Mn at 1.60 Å, 1 Na at 2.50 Å
O ×4 at 0.5630 0.7818 0.3072; neighbours 1 Mn at 1.67 Å, 1 Mg at 2.08 Å, 1 Na at 2.33 Å
O ×2 at 0.7483 0.0000 0.3890; neighbours 1 Mn at 1.62 Å, 2 Na at 2.30–2.73 Å
O ×2 at 0.8539 0.5000 0.3212; neighbours 1 Mn at 1.62 Å, 1 Mg at 2.10 Å
Volume 183.7 Å³ per formula unit, formation energy -1.689 eV/atom

---

MgTmAg
Space group P-62m (No. 189), 9 atoms in the conventional cell
Cell: a = 7.551 Å, c = 4.107 Å
Tm ×3 at 0.5871 0.0000 0.0000; neighbours 5 Ag at 3.07–3.12 Å, 6 Mg at 3.29–3.41 Å, 6 Tm at 3.94–4.11 Å
Mg ×3 at 0.2473 0.0000 0.5000; neighbours 4 Ag at 2.78–2.90 Å, 2 Mg at 3.23 Å, 6 Tm at 3.29–3.41 Å
Ag ×2 at 0.3333 0.6667 0.5000; neighbours 3 Mg at 2.90 Å, 6 Tm at 3.07 Å
Ag ×1 at 0.0000 0.0000 0.0000; neighbours 6 Mg at 2.78 Å, 3 Tm at 3.12 Å
Volume 67.6 Å³ per formula unit, formation energy -0.245 eV/atom

---

ThPd2Cd
Space group Fm-3m (No. 225), 16 atoms in the conventional cell
Cell: a = 6.869 Å
Th ×4 at 0.0000 0.0000 0.5000; neighbours 8 Pd at 2.97 Å, 6 Cd at 3.43 Å, 12 Th at 4.86 Å
Cd ×4 at 0.0000 0.0000 0.0000; neighbours 8 Pd at 2.97 Å, 6 Th at 3.43 Å
Pd ×8 at 0.2500 0.2500 0.7500; neighbours 4 Th at 2.97 Å, 4 Cd at 2.97 Å, 6 Pd at 3.43 Å
Volume 81.0 Å³ per formula unit, formation energy -0.697 eV/atom